Lowest-energy products of mixtures of solids, 0 K (calculated, machine-learned potential)

26 BeF2 + 15 Th -> 2 Be13Th + 13 ThF4
Formation energies (kcal/mol): BeF2 -247.4; Th 0.0; Be13Th -58.5; ThF4 -505.4.
ΔE = 2×(-58.5) + 13×(-505.4) − 26×(-247.4) − 15×(0.0) ≈ -255 ± 18 kcal/mol

TmCl3 + WCl6: no products of lower energy found

3 SiSe2 + 4 La -> 3 Si + 2 La2Se3
Formation energies (kcal/mol): SiSe2 -36.19; La 0.00; Si 0.00; La2Se3 -265.54.
ΔE = 3×(0.00) + 2×(-265.54) − 3×(-36.19) − 4×(0.00) ≈ -423 ± 11 kcal/mol